Crystal structure (computed, ±3 kJ/mol per atom)

### Na2LiB5P2O14
Space group P2_1/m (No. 11), 48 atoms in the conventional cell
Cell: a = 8.180 Å, b = 9.158 Å, c = 8.310 Å, β = 115.76 °
Na ×2 at 0.8955 0.2500 0.4632
Na ×2 at 0.6616 0.2500 0.0394
Li ×2 at 0.4848 0.2500 0.2843
B ×2 at 0.2340 0.2500 0.4563
B ×2 at 0.2217 0.2500 0.9045
B ×2 at 0.5526 0.2500 0.6508
B ×2 at 0.0843 0.2500 0.1170
B ×2 at 0.8907 0.2500 0.8009
P ×4 at 0.3483 0.0573 0.7285
O ×4 at 0.2022 0.1185 0.5503
O ×4 at 0.4657 0.6183 0.2482
O ×4 at 0.3177 0.1177 0.8878
O ×4 at 0.3457 0.6050 0.7331
O ×2 at 0.0876 0.2500 0.2807
O ×2 at 0.4135 0.2500 0.4718
O ×2 at 0.2342 0.2500 0.0851
O ×2 at 0.0388 0.2500 0.7682
O ×2 at 0.7285 0.2500 0.6562
O ×2 at 0.9107 0.2500 0.9751
Volume 280.3 Å³ per formula unit, formation energy -6180 kJ/mol